## Relaxed crystal structures (computed, from a machine-learned potential, ±0.05 eV per atom)

### Ag7S2I2
Space group P1 (No. 1), 11 atoms in the conventional cell
Cell: a = 4.408 Å, b = 4.430 Å, c = 14.481 Å, α = 91.84 °, β = 98.38 °, γ = 114.58 °
Ag ×1 at 0.7245 0.2807 0.2827; neighbours 4 I at 2.80–2.93 Å
Ag ×1 at 0.2078 0.5209 0.9818; neighbours 3 S at 2.62–2.70 Å, 1 I at 3.24 Å
Ag ×1 at 0.4230 0.0028 0.6883; neighbours 3 S at 2.63–2.69 Å
Ag ×1 at 0.2933 0.8313 0.4021; neighbours 4 I at 2.79–2.99 Å
Ag ×1 at 0.1278 0.3828 0.7707; neighbours 3 S at 2.64–3.24 Å
Ag ×1 at 0.8152 0.7613 0.8342; neighbours 2 S at 2.46 Å
Ag ×1 at 0.5034 0.1409 0.8995; neighbours 3 S at 2.62–3.22 Å
S ×1 at 0.7662 0.6335 0.6649; neighbours 7 Ag at 2.46–3.24 Å
S ×1 at 0.8617 0.8898 0.0034; neighbours 7 Ag at 2.46–3.22 Å
I ×1 at 0.9916 0.2089 0.4743; neighbours 4 Ag at 2.79–2.93 Å
I ×1 at 0.3314 0.6041 0.2092; neighbours 5 Ag at 2.80–3.24 Å
Volume 253.0 Å³ per formula unit, formation energy -0.82 eV per formula unit

---

### KSrNdFeO6
Space group F-43m (No. 216), 40 atoms in the conventional cell
Cell: a = 8.059 Å
K ×4 at 0.5000 0.5000 0.0000; neighbours 12 O at 2.85 Å
Sr ×4 at 0.5000 0.0000 0.0000; neighbours 12 O at 2.85 Å
Nd ×4 at 0.7500 0.7500 0.7500; neighbours 6 O at 2.17 Å
Fe ×4 at 0.7500 0.7500 0.2500; neighbours 6 O at 1.85 Å
O ×24 at 0.4801 0.7500 0.7500; neighbours 1 Fe at 1.85 Å, 1 Nd at 2.17 Å, 2 Sr at 2.85 Å, 2 K at 2.85 Å
Volume 130.8 Å³ per formula unit, formation energy -21.96 eV per formula unit
Same arrangement of atoms: BaCoPrNbO6, KTbPrNbO6, NaSrHfWO6, CaNiEuBiO6

---

### Tm6Mn23
Space group Fm-3m (No. 225), 116 atoms in the conventional cell
Cell: a = 12.233 Å
Tm ×24 at 0.0000 0.0000 0.7027; neighbours 13 Mn at 3.00–3.64 Å, 4 Tm at 3.51 Å
Mn ×4 at 0.5000 0.5000 0.0000; neighbours 8 Mn at 2.54 Å, 6 Tm at 3.64 Å
Mn ×24 at 0.2500 0.7500 0.5000; neighbours 8 Mn at 2.50–2.69 Å, 4 Tm at 3.11 Å
Mn ×32 at 0.1200 0.1200 0.8800; neighbours 10 Mn at 2.54–2.93 Å, 3 Tm at 3.00 Å
Mn ×32 at 0.3247 0.3247 0.6753; neighbours 9 Mn at 2.50–2.68 Å, 3 Tm at 3.05 Å
Volume 457.6 Å³ per formula unit, formation energy -1.54 eV per formula unit
Same arrangement of atoms: Tb6Mn23, Lu6Mn23, Tb6Cu23, Pr6Mn23


## Relaxed crystal structure (±0.7 kcal/mol per atom)

### Li4Ni11O22
Space group P-1 (No. 2), 37 atoms in the conventional cell
Cell: a = 7.388 Å, b = 7.547 Å, c = 7.641 Å, α = 83.78 °, β = 68.47 °, γ = 65.88 °
Li ×2 at 0.3102 0.0530 0.4387; neighbours 6 O at 1.99–2.26 Å
Li ×2 at 0.1562 0.6074 0.8958; neighbours 6 O at 2.02–2.34 Å
Ni ×2 at 0.4540 0.6375 0.3652; neighbours 6 O at 1.85–1.89 Å
Ni ×2 at 0.3678 0.9047 0.0851; neighbours 6 O at 1.87–2.08 Å
Ni ×2 at 0.1817 0.4543 0.5458; neighbours 6 O at 1.85–2.06 Å
Ni ×2 at 0.0913 0.7285 0.2718; neighbours 6 O at 1.85–1.89 Å
Ni ×2 at 0.2695 0.1849 0.8194; neighbours 6 O at 1.85–1.88 Å
Ni ×1 at 0.0000 0.0000 0.0000; neighbours 6 O at 1.86–1.88 Å
O ×2 at 0.5703 0.7896 0.4276; neighbours 3 Ni at 1.86–2.06 Å, 2 Li at 2.11–2.24 Å
O ×2 at 0.6153 0.6636 0.1214; neighbours 3 Ni at 1.85–2.07 Å, 1 Li at 2.03 Å
O ×2 at 0.4995 0.9689 0.8401; neighbours 3 Ni at 1.86–1.88 Å, 1 Li at 2.06 Å
O ×2 at 0.6808 0.4919 0.7038; neighbours 3 Ni at 1.87–1.89 Å
O ×2 at 0.2303 0.8568 0.3356; neighbours 3 Ni at 1.87–1.88 Å, 1 Li at 2.11 Å
O ×2 at 0.2278 0.7786 0.0212; neighbours 3 Ni at 1.87–1.89 Å, 1 Li at 2.02 Å
O ×2 at 0.9369 0.6929 0.5152; neighbours 3 Ni at 1.85–2.03 Å, 1 Li at 1.99 Å
O ×2 at 0.3155 0.5839 0.6136; neighbours 3 Ni at 1.86–1.89 Å, 1 Li at 2.03 Å
O ×2 at 0.9597 0.5968 0.2016; neighbours 3 Ni at 1.86–1.91 Å, 2 Li at 2.27–2.34 Å
O ×2 at 0.1133 0.1518 0.0635; neighbours 3 Ni at 1.85–2.08 Å, 1 Li at 2.02 Å
O ×2 at 0.1395 0.0484 0.7515; neighbours 3 Ni at 1.88–1.89 Å, 1 Li at 2.26 Å
Volume 361.3 Å³ per formula unit, formation energy -978 kcal/mol